Crystal structures (computed, ±0.04 eV/atom)

SrPdO3
Space group Pm (No. 6), 5 atoms in the conventional cell
Cell: a = 3.939 Å, b = 3.949 Å, c = 3.961 Å, β = 91.59 °
Sr ×1 at 0.0005 0.0000 0.9806
Pd ×1 at 0.4972 0.5000 0.4783
O ×1 at 0.5744 0.5000 0.9943
O ×1 at 0.4272 0.0000 0.4900
O ×1 at 0.0007 0.5000 0.5568
Volume 61.6 Å³ per formula unit, formation energy -1.469 eV/atom

Sr4PdO6
Space group R-3c (No. 167), 66 atoms in the conventional cell
Cell: a = 9.668 Å, c = 11.845 Å
Sr ×6 at 0.0000 0.0000 0.7500
Sr ×18 at 0.0365 0.3333 0.5833
Pd ×6 at 0.0000 0.0000 0.5000
O ×36 at 0.8516 0.3607 0.4330
Volume 159.8 Å³ per formula unit, formation energy -2.499 eV/atom

PdTeO3
Space group Pm-3m (No. 221), 5 atoms in the conventional cell
Cell: a = 4.021 Å
Te ×1 at 0.5000 0.5000 0.5000
Pd ×1 at 0.0000 0.0000 0.0000
O ×3 at 0.5000 0.5000 0.0000
Volume 65.0 Å³ per formula unit, formation energy -0.294 eV/atom

PdTi3O
Space group I4/mcm (No. 140), 20 atoms in the conventional cell
Cell: a = 5.686 Å, c = 8.381 Å
Ti ×8 at 0.2083 0.7083 0.5000
Ti ×4 at 0.0000 0.0000 0.2500
Pd ×4 at 0.0000 0.5000 0.2500
O ×4 at 0.5000 0.5000 0.0000
Volume 67.7 Å³ per formula unit, formation energy -1.401 eV/atom

TlPd3O4
Space group Fm-3m (No. 225), 64 atoms in the conventional cell
Cell: a = 9.537 Å
Tl ×4 at 0.5000 0.0000 0.0000
Tl ×4 at 0.0000 0.0000 0.0000
Pd ×24 at 0.5000 0.2500 0.2500
O ×32 at 0.8590 0.6410 0.3590
Volume 108.4 Å³ per formula unit, formation energy -0.705 eV/atom

PdUO3
Space group Pm-3m (No. 221), 5 atoms in the conventional cell
Cell: a = 4.168 Å
U ×1 at 0.5000 0.5000 0.5000
Pd ×1 at 0.0000 0.0000 0.0000
O ×3 at 0.5000 0.5000 0.0000
Volume 72.4 Å³ per formula unit, formation energy -2.148 eV/atom

PdY2O4
Space group Ima2 (No. 46), 28 atoms in the conventional cell
Cell: a = 6.621 Å, b = 9.459 Å, c = 6.783 Å
Y ×4 at 0.5000 0.0000 0.2505
Y ×4 at 0.7500 0.2511 0.0001
Pd ×4 at 0.2500 0.1325 0.7688
O ×4 at 0.2500 0.9808 0.4621
O ×8 at 0.4804 0.7590 0.2509
O ×4 at 0.7500 0.0080 0.0167
Volume 106.2 Å³ per formula unit, formation energy -2.590 eV/atom

PdYbO3
Space group P1 (No. 1), 5 atoms in the conventional cell
Cell: a = 3.843 Å, b = 4.118 Å, c = 4.169 Å, α = 79.80 °, β = 89.89 °, γ = 89.62 °
Yb ×1 at 0.9980 0.8432 0.9073
Pd ×1 at 0.5007 0.5204 0.5076
O ×1 at 0.5027 0.5093 0.0126
O ×1 at 0.0003 0.6082 0.4665
O ×1 at 0.4983 0.0189 0.6060
Volume 64.9 Å³ per formula unit, formation energy -1.659 eV/atom